# Relaxed crystal structures (calculated, ±0.05 eV per atom)

C2HN3
Space group P-1 (No. 2), 72 atoms in the conventional cell
Cell: a = 6.477 Å, b = 8.915 Å, c = 12.685 Å, α = 89.91 °, β = 89.77 °, γ = 69.01 °
H ×2 at 0.5830 0.3337 0.9459; neighbours 1 N at 1.02 Å
H ×2 at 0.6283 0.2429 0.8190; neighbours 1 N at 1.02 Å
H ×2 at 0.6151 0.2684 0.6058; neighbours 1 N at 1.02 Å
H ×2 at 0.9161 0.6663 0.4459; neighbours 1 N at 1.01 Å
H ×2 at 0.8709 0.7571 0.3189; neighbours 1 N at 1.02 Å
H ×2 at 0.8842 0.7317 0.1058; neighbours 1 N at 1.02 Å
C ×2 at 0.8386 0.8231 0.9580; neighbours 3 N at 1.33–1.37 Å
C ×2 at 0.9276 0.6445 0.8229; neighbours 3 N at 1.32–1.41 Å
C ×2 at 0.7834 0.9328 0.7956; neighbours 3 N at 1.32–1.39 Å
C ×2 at 0.8714 0.7556 0.6462; neighbours 3 N at 1.30–1.39 Å
C ×2 at 0.7363 0.0260 0.6265; neighbours 3 N at 1.32–1.37 Å
C ×2 at 0.6608 0.1769 0.4580; neighbours 3 N at 1.33–1.37 Å
C ×2 at 0.5715 0.3555 0.3229; neighbours 3 N at 1.32–1.41 Å
C ×2 at 0.7630 0.9741 0.1265; neighbours 3 N at 1.32–1.37 Å
C ×2 at 0.6277 0.2444 0.1462; neighbours 3 N at 1.30–1.39 Å
C ×2 at 0.4927 0.5140 0.1759; neighbours 3 N at 1.31–1.36 Å
C ×2 at 0.2830 0.9327 0.7044; neighbours 3 N at 1.32–1.39 Å
C ×2 at 0.0064 0.4860 0.6758; neighbours 3 N at 1.31–1.36 Å
N ×2 at 0.7722 0.9559 0.8986; neighbours 2 C at 1.32–1.34 Å
N ×2 at 0.9149 0.6704 0.9263; neighbours 2 C at 1.33 Å
N ×2 at 0.8605 0.7781 0.7551; neighbours 3 C at 1.39–1.41 Å
N ×2 at 0.7208 0.0577 0.7306; neighbours 2 C at 1.33–1.35 Å
N ×2 at 0.9437 0.6109 0.6069; neighbours 2 C at 1.30–1.36 Å
N ×2 at 0.8076 0.8824 0.5818; neighbours 2 C at 1.32 Å
N ×2 at 0.6682 0.1619 0.5658; neighbours 1 H at 1.02 Å, 2 C at 1.37 Å
N ×2 at 0.7275 0.0441 0.3986; neighbours 2 C at 1.32–1.34 Å
N ×2 at 0.5842 0.3296 0.4263; neighbours 2 C at 1.33 Å
N ×2 at 0.4984 0.5018 0.2831; neighbours 2 C at 1.32–1.36 Å
N ×2 at 0.6387 0.2219 0.2551; neighbours 3 C at 1.39–1.41 Å
N ×2 at 0.7787 0.9423 0.2306; neighbours 2 C at 1.33–1.35 Å
N ×2 at 0.8311 0.8381 0.0658; neighbours 1 H at 1.02 Å, 2 C at 1.37 Å
N ×2 at 0.6914 0.1177 0.0818; neighbours 2 C at 1.32 Å
N ×2 at 0.5553 0.3892 0.1069; neighbours 2 C at 1.30–1.36 Å
N ×2 at 0.4211 0.6579 0.1340; neighbours 2 H at 1.02 Å, 1 C at 1.31 Å
N ×2 at 0.9986 0.5018 0.2169; neighbours 2 C at 1.32–1.36 Å
N ×2 at 0.0782 0.3422 0.6339; neighbours 2 H at 1.01 Å, 1 C at 1.31 Å
Volume 57.0 Å³ per formula unit, formation energy 0.61 eV per formula unit

C2HN3
Space group Cmce (No. 64), 144 atoms in the conventional cell
Cell: a = 6.486 Å, b = 16.654 Å, c = 12.686 Å
H ×8 at 0.5000 0.9170 0.9459; neighbours 1 N at 1.02 Å
H ×8 at 0.5000 0.8716 0.8190; neighbours 1 N at 1.02 Å
H ×8 at 0.5000 0.8841 0.6057; neighbours 1 N at 1.02 Å
C ×8 at 0.5000 0.6616 0.9579; neighbours 3 N at 1.33–1.37 Å
C ×8 at 0.5000 0.5723 0.8228; neighbours 3 N at 1.32–1.41 Å
C ×8 at 0.5000 0.7164 0.7956; neighbours 3 N at 1.32–1.39 Å
C ×8 at 0.5000 0.6278 0.6462; neighbours 3 N at 1.30–1.39 Å
C ×8 at 0.5000 0.7629 0.6265; neighbours 3 N at 1.32–1.37 Å
C ×8 at 0.0000 0.5069 0.1759; neighbours 3 N at 1.31–1.36 Å
N ×8 at 0.5000 0.7280 0.8985; neighbours 2 C at 1.32–1.34 Å
N ×8 at 0.5000 0.5853 0.9262; neighbours 2 C at 1.33 Å
N ×8 at 0.5000 0.6391 0.7550; neighbours 3 C at 1.39–1.41 Å
N ×8 at 0.5000 0.7789 0.7305; neighbours 2 C at 1.33–1.35 Å
N ×8 at 0.5000 0.5555 0.6069; neighbours 2 C at 1.30–1.36 Å
N ×8 at 0.5000 0.6912 0.5818; neighbours 2 C at 1.32 Å
N ×8 at 0.5000 0.8309 0.5657; neighbours 1 H at 1.02 Å, 2 C at 1.37 Å
N ×8 at 0.0000 0.5008 0.2830; neighbours 2 C at 1.32–1.36 Å
N ×8 at 0.0000 0.5788 0.1340; neighbours 2 H at 1.02 Å, 1 C at 1.31 Å
Volume 57.1 Å³ per formula unit, formation energy 0.61 eV per formula unit

CH9N9
Space group P2_1/c (No. 14), 76 atoms in the conventional cell
Cell: a = 6.593 Å, b = 7.648 Å, c = 12.989 Å, β = 95.52 °
H ×4 at 0.4022 0.7064 0.3888; neighbours 1 N at 1.02 Å
H ×4 at 0.2125 0.4308 0.8487; neighbours 1 N at 1.02 Å
H ×4 at 0.1511 0.7017 0.3781; neighbours 1 N at 1.02 Å
H ×4 at 0.3106 0.7734 0.5564; neighbours 1 N at 1.02 Å
H ×4 at 0.3710 0.0172 0.7348; neighbours 1 N at 1.02 Å
H ×4 at 0.8760 0.4787 0.7837; neighbours 1 N at 1.02 Å
H ×4 at 0.1895 0.2116 0.6036; neighbours 1 N at 1.02 Å
H ×4 at 0.3003 0.3650 0.4158; neighbours 1 N at 1.02 Å
H ×4 at 0.0528 0.3387 0.3894; neighbours 1 N at 1.01 Å
C ×4 at 0.2421 0.0184 0.5033; neighbours 3 N at 1.33 Å
N ×4 at 0.4187 0.5516 0.6310; neighbours 1 N at 1.17 Å
N ×4 at 0.2718 0.4917 0.6616; neighbours 2 N at 1.17 Å
N ×4 at 0.1244 0.4290 0.6917; neighbours 1 N at 1.18 Å
N ×4 at 0.2751 0.7806 0.3919; neighbours 2 H at 1.02 Å, 1 N at 1.40 Å
N ×4 at 0.2770 0.8488 0.4924; neighbours 1 H at 1.02 Å, 1 C at 1.33 Å, 1 N at 1.40 Å
N ×4 at 0.2571 0.9740 0.6826; neighbours 2 H at 1.02 Å, 1 N at 1.40 Å
N ×4 at 0.2431 0.0878 0.5975; neighbours 1 H at 1.02 Å, 1 C at 1.33 Å, 1 N at 1.40 Å
N ×4 at 0.1762 0.2995 0.4364; neighbours 2 H at 1.01 Å, 1 N at 1.40 Å
N ×4 at 0.2067 0.1203 0.4206; neighbours 1 H at 1.02 Å, 1 C at 1.33 Å, 1 N at 1.40 Å
Volume 163.0 Å³ per formula unit, formation energy 2.89 eV per formula unit


NaHCN2
Space group Pbcm (No. 57), 20 atoms in the conventional cell
Cell: a = 3.446 Å, b = 10.362 Å, c = 6.411 Å
Na ×4; neighbours 6 N at 2.47–2.62 Å
H ×4; neighbours 1 N at 1.02 Å
C ×4; neighbours 2 N at 1.19–1.28 Å
N ×4; neighbours 1 C at 1.19 Å, 4 Na at 2.47–2.62 Å
N ×4; neighbours 1 H at 1.02 Å, 1 C at 1.28 Å, 2 Na at 2.47 Å
Volume 57.2 Å³ per formula unit, formation energy -1.43 eV per formula unit

Na2NiH6C4N4O3
Space group P-1 (No. 2), 80 atoms in the conventional cell
Cell: a = 7.237 Å, b = 8.819 Å, c = 15.082 Å, α = 89.30 °, β = 87.56 °, γ = 83.16 °
Na ×2; neighbours 4 O at 2.38–2.47 Å, 2 N at 2.44–2.49 Å
Na ×2; neighbours 4 O at 2.36–2.47 Å, 2 N at 2.46–2.49 Å
Na ×2; neighbours 2 O at 2.36 Å, 4 N at 2.46–2.56 Å
Na ×1; neighbours 2 O at 2.41 Å, 4 N at 2.47–2.53 Å
Na ×1; neighbours 2 O at 2.38 Å, 4 N at 2.45–2.59 Å
Ni ×2; neighbours 4 C at 1.85 Å
Ni ×2; neighbours 4 C at 1.85 Å
H ×2; neighbours 1 O at 0.97 Å
H ×2; neighbours 1 O at 0.96 Å
H ×2; neighbours 1 O at 0.96 Å
H ×2; neighbours 1 O at 0.97 Å
H ×2; neighbours 1 O at 0.97 Å
H ×2; neighbours 1 O at 0.97 Å
H ×2; neighbours 1 O at 0.97 Å
H ×2; neighbours 1 O at 0.96 Å
H ×2; neighbours 1 O at 0.97 Å
H ×2; neighbours 1 O at 0.97 Å
H ×2; neighbours 1 O at 0.97 Å
H ×2; neighbours 1 O at 0.97 Å
C ×2; neighbours 1 N at 1.17 Å, 1 Ni at 1.85 Å
C ×2; neighbours 1 N at 1.17 Å, 1 Ni at 1.85 Å
C ×2; neighbours 1 N at 1.17 Å, 1 Ni at 1.85 Å
C ×2; neighbours 1 N at 1.17 Å, 1 Ni at 1.85 Å
C ×2; neighbours 1 N at 1.16 Å, 1 Ni at 1.85 Å
C ×2; neighbours 1 N at 1.17 Å, 1 Ni at 1.86 Å
C ×2; neighbours 1 N at 1.17 Å, 1 Ni at 1.86 Å
C ×2; neighbours 1 N at 1.17 Å, 1 Ni at 1.85 Å
N ×2; neighbours 1 C at 1.17 Å, 2 Na at 2.44–2.53 Å
N ×2; neighbours 1 C at 1.17 Å, 1 Na at 2.51 Å
N ×2; neighbours 1 C at 1.17 Å, 2 Na at 2.49 Å
N ×2; neighbours 1 C at 1.17 Å, 1 Na at 2.47 Å
N ×2; neighbours 1 C at 1.16 Å, 2 Na at 2.45 Å
N ×2; neighbours 1 C at 1.17 Å, 1 Na at 2.56 Å
N ×2; neighbours 1 C at 1.17 Å, 1 Na at 2.59 Å
N ×2; neighbours 1 C at 1.17 Å, 2 Na at 2.46–2.49 Å
O ×2; neighbours 2 H at 0.96 Å, 2 Na at 2.38–2.40 Å
O ×2; neighbours 2 H at 0.96 Å, 2 Na at 2.37–2.43 Å
O ×2; neighbours 2 H at 0.97 Å, 2 Na at 2.41 Å
O ×2; neighbours 2 H at 0.96 Å, 2 Na at 2.36–2.40 Å
O ×2; neighbours 2 H at 0.97 Å, 2 Na at 2.38–2.47 Å
O ×2; neighbours 2 H at 0.97 Å, 2 Na at 2.36–2.47 Å
Volume 238.7 Å³ per formula unit, formation energy -11.79 eV per formula unit

NaH3CN4O
Space group Pmma (No. 51), 20 atoms in the conventional cell
Cell: a = 6.310 Å, b = 5.820 Å, c = 5.573 Å
Na ×2; neighbours 2 O at 2.36 Å, 4 N at 2.53 Å
H ×2; neighbours 1 C at 1.08 Å
H ×4; neighbours 1 O at 0.98 Å
C ×2; neighbours 1 H at 1.08 Å, 2 N at 1.33 Å
N ×4; neighbours 2 N at 1.30–1.35 Å
N ×4; neighbours 1 C at 1.33 Å, 1 N at 1.35 Å, 2 Na at 2.53 Å
O ×2; neighbours 2 H at 0.98 Å, 2 Na at 2.36 Å
Volume 102.3 Å³ per formula unit, formation energy -3.48 eV per formula unit

NaH8CN5O3
Space group P-1 (No. 2), 72 atoms in the conventional cell
Cell: a = 5.809 Å, b = 9.942 Å, c = 11.977 Å, α = 87.79 °, β = 77.13 °, γ = 80.26 °
Na ×2; neighbours 5 O at 2.36–2.43 Å, 1 N at 2.44 Å
Na ×2; neighbours 5 O at 2.38–2.43 Å, 1 N at 2.47 Å
H ×2; neighbours 1 N at 1.02 Å
H ×2; neighbours 1 N at 1.01 Å
H ×2; neighbours 1 O at 0.98 Å
H ×2; neighbours 1 O at 0.97 Å
H ×2; neighbours 1 O at 0.99 Å
H ×2; neighbours 1 O at 0.97 Å
H ×2; neighbours 1 O at 0.98 Å
H ×2; neighbours 1 O at 0.98 Å
H ×2; neighbours 1 O at 0.97 Å
H ×2; neighbours 1 O at 0.97 Å
H ×2; neighbours 1 O at 0.98 Å
H ×2; neighbours 1 N at 1.01 Å
H ×2; neighbours 1 O at 0.96 Å
H ×2; neighbours 1 N at 1.02 Å
H ×2; neighbours 1 O at 0.98 Å
H ×2; neighbours 1 O at 0.96 Å
C ×2; neighbours 3 N at 1.33–1.38 Å
C ×2; neighbours 3 N at 1.33–1.38 Å
N ×2; neighbours 2 H at 1.01 Å, 1 C at 1.38 Å
N ×2; neighbours 1 C at 1.33 Å, 1 N at 1.35 Å
N ×2; neighbours 1 C at 1.34 Å, 1 N at 1.35 Å
N ×2; neighbours 1 C at 1.34 Å, 1 N at 1.36 Å
N ×2; neighbours 1 C at 1.33 Å, 1 N at 1.35 Å
N ×2; neighbours 2 N at 1.30–1.36 Å, 1 Na at 2.47 Å
N ×2; neighbours 2 N at 1.30–1.35 Å
N ×2; neighbours 2 N at 1.30–1.35 Å
N ×2; neighbours 2 N at 1.30–1.35 Å, 1 Na at 2.44 Å
N ×2; neighbours 2 H at 1.01 Å, 1 C at 1.38 Å
O ×2; neighbours 2 H at 0.97 Å, 1 Na at 2.41 Å
O ×2; neighbours 2 H at 0.96 Å, 2 Na at 2.41–2.43 Å
O ×2; neighbours 2 H at 0.97 Å, 2 Na at 2.36 Å
O ×2; neighbours 2 H at 0.96–0.99 Å, 1 Na at 2.38 Å
O ×2; neighbours 2 H at 0.97 Å, 2 Na at 2.38 Å
O ×2; neighbours 2 H at 0.97 Å, 2 Na at 2.38–2.43 Å
Volume 166.2 Å³ per formula unit, formation energy -10.62 eV per formula unit

NaH4C3N3O4
Space group P-1 (No. 2), 30 atoms in the conventional cell
Cell: a = 3.527 Å, b = 9.081 Å, c = 9.193 Å, α = 91.58 °, β = 99.43 °, γ = 91.73 °
Na ×2; neighbours 6 O at 2.31–2.53 Å
H ×2; neighbours 1 N at 1.02 Å
H ×2; neighbours 1 O at 0.97 Å
H ×2; neighbours 1 O at 0.98 Å
H ×2; neighbours 1 N at 1.03 Å
C ×2; neighbours 1 O at 1.24 Å, 2 N at 1.35–1.39 Å
C ×2; neighbours 1 O at 1.25 Å, 2 N at 1.34–1.39 Å
C ×2; neighbours 1 O at 1.23 Å, 2 N at 1.35 Å
N ×2; neighbours 1 H at 1.03 Å, 2 C at 1.35–1.39 Å
N ×2; neighbours 2 C at 1.34 Å
N ×2; neighbours 1 H at 1.02 Å, 2 C at 1.36–1.39 Å
O ×2; neighbours 1 C at 1.23 Å, 1 Na at 2.38 Å
O ×2; neighbours 1 C at 1.25 Å, 3 Na at 2.37–2.53 Å
O ×2; neighbours 1 C at 1.24 Å
O ×2; neighbours 2 H at 0.97 Å, 2 Na at 2.31–2.33 Å
Volume 145.1 Å³ per formula unit, formation energy -13.42 eV per formula unit

NaH4CNO2
Space group P2_1/c (No. 14), 36 atoms in the conventional cell
Cell: a = 5.871 Å, b = 10.441 Å, c = 6.529 Å, β = 101.68 °
Na ×4; neighbours 4 O at 2.38–2.42 Å, 2 N at 2.44–2.72 Å
H ×4; neighbours 1 O at 0.98 Å
H ×4; neighbours 1 O at 0.97 Å
H ×4; neighbours 1 O at 0.97 Å
H ×4; neighbours 1 O at 0.97 Å
C ×4; neighbours 1 N at 1.17 Å
N ×4; neighbours 1 C at 1.17 Å, 2 Na at 2.44–2.72 Å
O ×4; neighbours 2 H at 0.97 Å, 2 Na at 2.42 Å
O ×4; neighbours 2 H at 0.97 Å, 2 Na at 2.38–2.40 Å
Volume 98.0 Å³ per formula unit, formation energy -7.71 eV per formula unit